## Relaxed crystal structures (computed, machine-learned potential, ±0.03 eV per atom)

Rb2KPdF6
Space group I4/mmm (No. 139), 20 atoms in the conventional cell
Cell: a = 6.202 Å, c = 9.226 Å
K ×2; neighbours 6 F at 2.45 Å
Rb ×4; neighbours 12 F at 3.10–3.19 Å
Pd ×2; neighbours 6 F at 1.94–2.15 Å
F ×8; neighbours 1 Pd at 1.94 Å, 1 K at 2.45 Å, 4 Rb at 3.19 Å
F ×4; neighbours 1 Pd at 2.15 Å, 1 K at 2.46 Å, 4 Rb at 3.10 Å
Volume 177.4 Å³ per formula unit, formation energy -23.87 eV per formula unit
Same arrangement of atoms: Cs2NaMnF6, Ba2CrSnO6, Cs2TlPdF6, Rb2KRuF6

KPdZrF7
Space group Pnna (No. 52), 40 atoms in the conventional cell
Cell: a = 11.381 Å, b = 7.898 Å, c = 6.309 Å
K ×4; neighbours 10 F at 2.66–3.02 Å
Zr ×4; neighbours 7 F at 1.99–2.12 Å
Pd ×4; neighbours 6 F at 2.15–2.18 Å
F ×8; neighbours 1 Zr at 2.08 Å, 1 Pd at 2.15 Å, 1 K at 3.02 Å
F ×4; neighbours 1 Zr at 1.99 Å, 2 K at 2.76 Å
F ×8; neighbours 1 Zr at 2.12 Å, 1 Pd at 2.15 Å, 2 K at 2.66–3.00 Å
F ×8; neighbours 1 Zr at 2.02 Å, 1 Pd at 2.18 Å, 1 K at 2.83 Å
Volume 141.8 Å³ per formula unit, formation energy -30.17 eV per formula unit

KPrF4
Space group Pnma (No. 62), 24 atoms in the conventional cell
Cell: a = 6.204 Å, b = 3.742 Å, c = 15.480 Å
K ×4; neighbours 9 F at 2.58–3.30 Å
Pr ×4; neighbours 9 F at 2.30–2.50 Å
F ×4; neighbours 1 Pr at 2.30 Å, 4 K at 2.69–2.72 Å
F ×4; neighbours 2 Pr at 2.37 Å, 2 K at 2.58–2.62 Å
F ×4; neighbours 3 Pr at 2.43–2.50 Å, 2 K at 3.30 Å
F ×4; neighbours 3 Pr at 2.42–2.45 Å, 1 K at 2.59 Å
Volume 89.8 Å³ per formula unit, formation energy -23.79 eV per formula unit

RbK2PrF6
Space group Fm-3m (No. 225), 40 atoms in the conventional cell
Cell: a = 9.713 Å
K ×8; neighbours 6 K at 4.86 Å
Rb ×4; neighbours 6 F at 2.60 Å
Pr ×4; neighbours 6 F at 2.25 Å
F ×24; neighbours 1 Pr at 2.25 Å, 1 Rb at 2.60 Å
Volume 229.1 Å³ per formula unit, formation energy -33.44 eV per formula unit